Mg6MoAl polymorphs (calculated, from a machine-learned potential, ±5 kJ/mol)

A) Amm2, 155.4 Å³ per formula unit, energy above the lowest 10.3 kJ/mol
   Mg: 8 Mg at 2.91–3.06 Å, 2 Al at 3.04–3.10 Å, 2 Mo at 3.04–3.09 Å
   Mg: 8 Mg at 2.80–3.21 Å, 2 Mo at 3.00 Å, 2 Al at 3.04 Å
   Mg: 10 Mg at 2.93–3.12 Å, 2 Al at 2.98 Å
   Mg: 10 Mg at 2.92–3.21 Å, 2 Mo at 2.93 Å
   Al: 2 Mo at 2.93 Å, 10 Mg at 2.98–3.10 Å
   Mo: 2 Al at 2.93 Å, 10 Mg at 2.93–3.09 Å
B) Amm2, 156.3 Å³ per formula unit, energy above the lowest 0.0 kJ/mol
   Mg: 1 Al at 2.83 Å, 8 Mg at 2.89–3.19 Å, 2 Mo at 2.98 Å
   Mg: 10 Mg at 2.96–3.08 Å, 2 Al at 3.05 Å
   Mg: 2 Mo at 2.98–3.16 Å, 8 Mg at 2.98–3.10 Å, 2 Al at 3.06 Å
   Mg: 10 Mg at 2.96–3.10 Å, 2 Mo at 3.04 Å
   Al: 2 Mo at 2.80 Å, 8 Mg at 2.83–3.06 Å
   Mo: 2 Al at 2.80 Å, 10 Mg at 2.98–3.16 Å

---

Mg6MoBi polymorphs (±1.2 kcal/mol)

a) Amm2, 166.9 Å³ per formula unit, relative energy 0.0 kcal/mol; a = 5.055 Å, b = 6.297 Å, c = 10.486 Å
   Mg (0.000, 0.241, 0.083): 2 Mo at 2.95–3.17 Å, 8 Mg at 3.04–3.26 Å, 2 Bi at 3.13 Å
   Mg (0.000, 0.500, 0.838): 10 Mg at 3.05–3.12 Å, 2 Mo at 3.15 Å
   Mg (0.500, 0.236, 0.911): 2 Bi at 2.96–3.16 Å, 8 Mg at 2.97–3.33 Å, 2 Mo at 3.02 Å
   Mg (0.500, 0.500, 0.664): 10 Mg at 3.04–3.12 Å, 2 Bi at 3.15 Å
   Bi (0.500, 0.500, 0.167): 10 Mg at 2.96–3.16 Å, 2 Mo at 3.13 Å
   Mo (0.000, 0.500, 0.343): 10 Mg at 2.95–3.17 Å, 2 Bi at 3.13 Å
b) Amm2, 168.0 Å³ per formula unit, relative energy 8.0 kcal/mol; a = 5.115 Å, b = 6.063 Å, c = 10.835 Å
   Mg (0.500, 0.247, 0.417): 8 Mg at 2.99–3.13 Å, 2 Bi at 3.08–3.13 Å, 2 Mo at 3.08–3.13 Å
   Mg (0.000, 0.765, 0.084): 8 Mg at 2.85–3.25 Å, 2 Mo at 3.05 Å, 2 Bi at 3.16 Å
   Mg (0.000, 0.000, 0.323): 10 Mg at 2.96–3.25 Å, 2 Mo at 3.09 Å
   Mg (0.000, 0.500, 0.340): 10 Mg at 3.00–3.20 Å, 2 Bi at 3.14 Å
   Bi (0.500, 0.500, 0.171): 2 Mo at 3.03 Å, 10 Mg at 3.08–3.16 Å
   Mo (0.500, 0.000, 0.164): 2 Bi at 3.03 Å, 10 Mg at 3.05–3.13 Å

---

Mg6MoCd polymorphs

a) Amm2, 159.8 Å³ per formula unit, energy above the lowest 0.0 kcal/mol; a = 4.445 Å, b = 7.717 Å, c = 9.315 Å
   Mg (0.500, 0.263, 0.121): 2 Cd at 2.89 Å, 8 Mg at 3.01–3.27 Å, 2 Mo at 3.02–3.04 Å
   Mg (0.500, 0.500, 0.860): 10 Mg at 2.94–3.26 Å, 2 Cd at 3.53 Å
   Mg (0.000, 0.252, 0.878): 2 Cd at 2.85–3.20 Å, 8 Mg at 2.87–3.27 Å, 2 Mo at 2.95 Å
   Mg (0.000, 0.500, 0.604): 10 Mg at 2.87–3.26 Å, 2 Mo at 3.04 Å
   Cd (0.000, 0.500, 0.154): 10 Mg at 2.85–3.53 Å, 2 Mo at 3.07 Å
   Mo (0.500, 0.500, 0.382): 10 Mg at 2.95–3.04 Å, 2 Cd at 3.07 Å

b) Amm2, 160.2 Å³ per formula unit, energy above the lowest 1.8 kcal/mol; a = 4.866 Å, b = 6.142 Å, c = 10.718 Å
   Mg (0.000, 0.253, 0.081): 8 Mg at 3.03–3.10 Å, 2 Cd at 3.06–3.12 Å, 2 Mo at 3.07–3.10 Å
   Mg (0.500, 0.736, 0.413): 8 Mg at 2.90–3.27 Å, 2 Mo at 2.97 Å, 2 Cd at 3.04 Å
   Mg (0.500, 0.500, 0.177): 10 Mg at 2.91–3.27 Å, 2 Mo at 2.94 Å
   Mg (0.500, 0.000, 0.171): 2 Cd at 3.00 Å, 10 Mg at 3.04–3.12 Å
   Cd (0.000, 0.000, 0.334): 10 Mg at 3.00–3.12 Å, 2 Mo at 3.07 Å
   Mo (0.000, 0.500, 0.331): 10 Mg at 2.94–3.10 Å, 2 Cd at 3.07 Å